Relaxed crystal structures (computed, machine-learned potential, ±0.03 eV per atom)

SrCl2O6
Space group P-1 (No. 2), 9 atoms in the conventional cell
Cell: a = 4.375 Å, b = 4.383 Å, c = 12.917 Å, α = 86.41 °, β = 84.62 °, γ = 60.07 °
Sr ×1 at 0.0000 0.5000 0.0000; neighbours 6 Cl at 2.88 Å
Cl ×2 at 0.6401 0.1595 0.1080; neighbours 3 Sr at 2.88 Å
O ×2 at 0.0719 0.0679 0.5172; neighbours 1 O at 1.19 Å
O ×2 at 0.3757 0.3707 0.6675; neighbours 1 O at 1.21 Å
O ×2 at 0.9257 0.4825 0.2938; neighbours 1 O at 1.21 Å
Volume 213.7 Å³ per formula unit, formation energy -8.66 eV per formula unit

SrClO
Space group P6_3mc (No. 186), 6 atoms in the conventional cell
Cell: a = 4.255 Å, c = 9.388 Å
Sr ×2 at 0.3333 0.6667 0.9369; neighbours 3 O at 2.50 Å, 4 Cl at 2.94–3.02 Å
Cl ×2 at 0.3333 0.6667 0.2498; neighbours 4 Sr at 2.94–3.02 Å
O ×2 at 0.0000 0.0000 0.4861; neighbours 3 Sr at 2.50 Å
Volume 73.6 Å³ per formula unit, formation energy -6.55 eV per formula unit

SrCl2O4
Space group Ccce (No. 68), 28 atoms in the conventional cell, origin choice 2
Cell: a = 5.938 Å, b = 12.508 Å, c = 5.900 Å
Sr ×4 at 0.5000 0.2500 0.2500; neighbours 8 O at 2.59 Å, 8 Cl at 3.68–3.69 Å
Cl ×8 at 0.0000 0.5745 0.7500; neighbours 2 O at 1.57 Å, 4 Sr at 3.68–3.69 Å
O ×16 at 0.3445 0.6456 0.0970; neighbours 1 Cl at 1.57 Å, 2 Sr at 2.59 Å
Volume 109.5 Å³ per formula unit, formation energy -7.05 eV per formula unit

Sr5V3ClO12
Space group P6_3/m (No. 176), 42 atoms in the conventional cell
Cell: a = 10.150 Å, c = 7.270 Å
Sr ×6 at 0.7481 0.7503 0.2500; neighbours 6 O at 2.44–2.93 Å, 2 Cl at 3.13 Å
Sr ×4 at 0.6667 0.3333 0.5013; neighbours 9 O at 2.55–2.92 Å
V ×6 at 0.0330 0.4054 0.7500; neighbours 4 O at 1.70–1.72 Å
Cl ×2 at 0.0000 0.0000 0.5000; neighbours 6 Sr at 3.13 Å
O ×6 at 0.3987 0.5275 0.7500; neighbours 1 V at 1.72 Å, 3 Sr at 2.44–2.59 Å
O ×6 at 0.4857 0.1613 0.7500; neighbours 1 V at 1.72 Å, 3 Sr at 2.55–2.93 Å
O ×12 at 0.6477 0.7445 0.5636; neighbours 1 V at 1.70 Å, 3 Sr at 2.49–2.92 Å
Volume 324.3 Å³ per formula unit, formation energy -64.89 eV per formula unit
Same arrangement of atoms: Sr5As3ClO12, Eu5P3ClO12, Sr5P3BrO12, Pb5V3O12F

Sr2VClO4
Space group Pbcm (No. 57), 32 atoms in the conventional cell
Cell: a = 6.522 Å, b = 7.473 Å, c = 11.430 Å
Sr ×4 at 0.3619 0.0343 0.7500; neighbours 6 O at 2.55–2.70 Å, 2 Cl at 2.96–3.07 Å
Sr ×4 at 0.8759 0.2500 0.5000; neighbours 6 O at 2.51–2.65 Å, 2 Cl at 3.02 Å
V ×4 at 0.6271 0.7500 0.0000; neighbours 4 O at 1.71 Å
Cl ×4 at 0.9894 0.6914 0.2500; neighbours 4 Sr at 2.96–3.07 Å
O ×8 at 0.7842 0.5732 0.9700; neighbours 1 V at 1.71 Å, 3 Sr at 2.51–2.70 Å
O ×8 at 0.5296 0.2743 0.6195; neighbours 1 V at 1.72 Å, 3 Sr at 2.55–2.65 Å
Volume 139.3 Å³ per formula unit, formation energy -24.66 eV per formula unit

Te6Cl2O11
Space group Cmcm (No. 63), 76 atoms in the conventional cell
Cell: a = 11.698 Å, b = 6.808 Å, c = 15.137 Å
Te ×16 at 0.3435 0.6303 0.9118; neighbours 4 O at 1.90–2.16 Å
Te ×8 at 0.5000 0.0774 0.8608; neighbours 3 O at 1.89–1.94 Å
Cl ×8 at 0.3351 0.3018 0.7500
O ×8 at 0.5000 0.5776 0.8838; neighbours 2 Te at 1.91 Å
O ×16 at 0.3491 0.3352 0.9638; neighbours 2 Te at 1.90–2.16 Å
O ×16 at 0.1202 0.4219 0.9060; neighbours 2 Te at 1.89–2.03 Å
O ×4 at 0.5000 0.0644 0.2500; neighbours 2 Te at 1.94 Å
Volume 301.4 Å³ per formula unit, formation energy -20.80 eV per formula unit

* * *

Relaxed crystal structures (±0.04 eV per atom)

### WTe3Cl4O
Space group P2_1/c (No. 14), 144 atoms in the conventional cell
Cell: a = 9.098 Å, b = 16.204 Å, c = 27.630 Å, β = 98.28 °
Te ×4 at 0.6157 0.1032 0.8190
Te ×4 at 0.8386 0.0037 0.7994
Te ×4 at 0.0100 0.0016 0.8890
Te ×4 at 0.8442 0.0974 0.9406
Te ×4 at 0.7129 0.9474 0.9404
Te ×4 at 0.5454 0.9517 0.8499
Te ×4 at 0.2544 0.9762 0.5367
Te ×4 at 0.1676 0.1190 0.5745
Te ×4 at 0.3279 0.1098 0.6659
Te ×4 at 0.4938 0.9738 0.6554
Te ×4 at 0.2303 0.9264 0.6820
Te ×4 at 0.0573 0.9176 0.5925
W ×4 at 0.3309 0.7512 0.4337
W ×4 at 0.6044 0.7523 0.5540
W ×4 at 0.8227 0.7496 0.6849
W ×4 at 0.0873 0.7475 0.8074
Cl ×4 at 0.3175 0.6102 0.4539
Cl ×4 at 0.1595 0.7796 0.4869
Cl ×4 at 0.3892 0.8926 0.4329
Cl ×4 at 0.5476 0.7220 0.3981
Cl ×4 at 0.5911 0.6103 0.5696
Cl ×4 at 0.4106 0.7787 0.6003
Cl ×4 at 0.6644 0.8940 0.5571
Cl ×4 at 0.8362 0.7284 0.5286
Cl ×4 at 0.7880 0.6103 0.7031
Cl ×4 at 0.6327 0.7812 0.7309
Cl ×4 at 0.8815 0.8932 0.6880
Cl ×4 at 0.0530 0.7208 0.6583
Cl ×4 at 0.0773 0.6063 0.8228
Cl ×4 at 0.8944 0.7749 0.8553
Cl ×4 at 0.1479 0.8912 0.8086
Cl ×4 at 0.3142 0.7262 0.7792
O ×4 at 0.2139 0.7488 0.3786
O ×4 at 0.4915 0.7527 0.4980
O ×4 at 0.7257 0.7521 0.6265
O ×4 at 0.9673 0.7498 0.7530
Volume 251.9 Å³ per formula unit, formation energy -7.47 eV per formula unit

### ThCl3O8
Space group P-1 (No. 2), 24 atoms in the conventional cell
Cell: a = 6.480 Å, b = 6.563 Å, c = 10.380 Å, α = 75.26 °, β = 85.84 °, γ = 67.50 °
Th ×2 at 0.5571 0.7368 0.6100
Cl ×2 at 0.2833 0.4988 0.9841
Cl ×2 at 0.8114 0.5664 0.3261
Cl ×2 at 0.8081 0.0942 0.6729
O ×2 at 0.9336 0.4860 0.6788
O ×2 at 0.7178 0.0153 0.0096
O ×2 at 0.2363 0.6280 0.7140
O ×2 at 0.6945 0.9246 0.4490
O ×2 at 0.1659 0.0307 0.8933
O ×2 at 0.3711 0.6793 0.4191
O ×2 at 0.6840 0.9361 0.7425
O ×2 at 0.5950 0.5432 0.8819
Volume 197.1 Å³ per formula unit, formation energy -9.67 eV per formula unit

### TiCl4O16
Space group C2/c (No. 15), 84 atoms in the conventional cell
Cell: a = 12.279 Å, b = 7.702 Å, c = 12.769 Å, β = 108.87 °
Ti ×4 at 0.0000 0.0357 0.2500
Cl ×8 at 0.0575 0.2755 0.4156
Cl ×8 at 0.1780 0.8146 0.3407
O ×8 at 0.1146 0.2223 0.3316
O ×8 at 0.0163 0.4456 0.3951
O ×8 at 0.9606 0.1474 0.3828
O ×8 at 0.0713 0.1453 0.8709
O ×8 at 0.1816 0.3609 0.8145
O ×8 at 0.6507 0.5748 0.7393
O ×8 at 0.7761 0.6234 0.9230
O ×8 at 0.1308 0.7565 0.0230
Volume 285.7 Å³ per formula unit, formation energy -6.50 eV per formula unit